Relaxed crystal structure (computed, ±0.03 eV/atom)

Li2FeP2O7
Space group P-1 (No. 2), 24 atoms in the conventional cell
Cell: a = 5.079 Å, b = 6.455 Å, c = 8.666 Å, α = 108.31 °, β = 92.57 °, γ = 110.77 °
Li ×2 at 0.0476 0.2961 0.0301; neighbours 5 O at 1.94–2.44 Å
Li ×2 at 0.3289 0.6571 0.7582; neighbours 4 O at 1.96–2.05 Å
Fe ×2 at 0.1234 0.0996 0.3453; neighbours 6 O at 2.10–2.25 Å
P ×2 at 0.2582 0.6606 0.3964; neighbours 4 O at 1.50–1.58 Å
P ×2 at 0.4934 0.8257 0.1274; neighbours 4 O at 1.51–1.60 Å
O ×2 at 0.0740 0.8079 0.4290; neighbours 1 P at 1.53 Å, 2 Fe at 2.16–2.25 Å
O ×2 at 0.4432 0.6940 0.5492; neighbours 1 P at 1.50 Å, 1 Li at 1.99 Å, 1 Fe at 2.10 Å
O ×2 at 0.0814 0.4009 0.2927; neighbours 1 P at 1.53 Å, 2 Li at 1.98–2.14 Å, 1 Fe at 2.21 Å
O ×2 at 0.1871 0.0898 0.8719; neighbours 1 P at 1.52 Å, 1 Li at 1.94 Å, 1 Fe at 2.11 Å
O ×2 at 0.3018 0.6112 0.9817; neighbours 1 P at 1.51 Å, 3 Li at 2.05–2.17 Å
O ×2 at 0.4829 0.7526 0.2883; neighbours 2 P at 1.58–1.60 Å
O ×2 at 0.6206 0.9811 0.8423; neighbours 1 P at 1.51 Å, 2 Li at 1.96–2.44 Å, 1 Fe at 2.18 Å
Volume 124.1 Å³ per formula unit, formation energy -2.428 eV/atom

* * *

Relaxed crystal structure (±0.05 eV/atom)

Tc2As3
Space group P-1 (No. 2), 20 atoms in the conventional cell
Cell: a = 6.585 Å, b = 6.592 Å, c = 7.977 Å, α = 95.92 °, β = 101.75 °, γ = 104.48 °
Tc ×2; neighbours 6 As at 2.45–2.70 Å, 5 Tc at 2.90–3.55 Å
Tc ×2; neighbours 6 As at 2.44–2.60 Å, 5 Tc at 2.98–3.55 Å
Tc ×2; neighbours 6 As at 2.43–2.54 Å, 5 Tc at 2.81–3.64 Å
Tc ×2; neighbours 6 As at 2.42–2.54 Å, 5 Tc at 2.91–3.64 Å
As ×2; neighbours 1 As at 2.45 Å, 4 Tc at 2.51–2.57 Å
As ×2; neighbours 1 As at 2.45 Å, 4 Tc at 2.45–2.53 Å
As ×2; neighbours 4 Tc at 2.44–2.54 Å
As ×2; neighbours 4 Tc at 2.42–2.50 Å
As ×2; neighbours 4 Tc at 2.53–2.60 Å, 1 As at 2.71 Å
As ×2; neighbours 4 Tc at 2.45–2.70 Å, 1 As at 2.62 Å
Volume 81.0 Å³ per formula unit, formation energy −0.362 eV/atom